Crystal structure (calculated, from a machine-learned potential, ±5 kJ/mol per atom)

### CaMn4N4
Space group Pa-3 (No. 205), 108 atoms in the conventional cell
Cell: a = 10.765 Å
Ca ×8 at 0.7921 0.2079 0.7079
Ca ×4 at 0.0000 0.5000 0.5000
Mn ×24 at 0.9114 0.2244 0.4561
Mn ×24 at 0.7508 0.4719 0.8501
N ×24 at 0.9992 0.2306 0.6185
N ×24 at 0.5625 0.2142 0.6301
Volume 104.0 Å³ per formula unit, formation energy -361 kJ/mol

---

Crystal structures (±0.05 eV/atom)

### WO3
Space group P2_1/c (No. 14), 16 atoms in the conventional cell
Cell: a = 3.867 Å, b = 7.569 Å, c = 7.402 Å, β = 90.23 °
W ×4 at 0.4418 0.2824 0.7608
O ×4 at 0.4931 0.9903 0.2102
O ×4 at 0.5029 0.7087 0.9958
O ×4 at 0.0111 0.7390 0.2491
Volume 54.2 Å³ per formula unit, formation energy -2.199 eV/atom

---

### Ca4CrN4
Space group P-1 (No. 2), 18 atoms in the conventional cell
Cell: a = 5.898 Å, b = 5.997 Å, c = 8.749 Å, α = 71.53 °, β = 79.44 °, γ = 68.43 °
Ca ×2 at 0.7868 0.5659 0.1686
Ca ×2 at 0.7290 0.2175 0.9777
Ca ×2 at 0.7300 0.4869 0.5708
Ca ×2 at 0.2275 0.9563 0.6127
Cr ×2 at 0.7159 0.8502 0.7541
N ×2 at 0.9724 0.7065 0.6083
N ×2 at 0.9038 0.8276 0.9147
N ×2 at 0.5276 0.6341 0.8043
N ×2 at 0.4834 0.8336 0.3522
Volume 136.1 Å³ per formula unit, formation energy -0.877 eV/atom

---

### K2Na2MgEu2Nb2O10
Space group P1 (No. 1), 19 atoms in the conventional cell
Cell: a = 5.815 Å, b = 5.831 Å, c = 8.379 Å, α = 86.86 °, β = 87.42 °, γ = 82.42 °
K ×1 at 0.7872 0.7786 0.0068
K ×1 at 0.3574 0.3496 0.0596
Na ×1 at 0.1513 0.2207 0.8177
Na ×1 at 0.7945 0.3024 0.2327
Eu ×1 at 0.2635 0.3015 0.4549
Eu ×1 at 0.7669 0.7863 0.4605
Mg ×1 at 0.2789 0.7854 0.7602
Nb ×1 at 0.7003 0.2236 0.7292
Nb ×1 at 0.2763 0.8222 0.2268
O ×1 at 0.2831 0.8547 0.9978
O ×1 at 0.7763 0.2777 0.9360
O ×1 at 0.0505 0.0273 0.3337
O ×1 at 0.4998 0.5767 0.3078
O ×1 at 0.4063 0.4621 0.7325
O ×1 at 0.0548 0.5908 0.2535
O ×1 at 0.5025 0.0319 0.2706
O ×1 at 0.8684 0.3965 0.5896
O ×1 at 0.9517 0.9483 0.7176
O ×1 at 0.4803 0.0139 0.6671
Volume 281.0 Å³ per formula unit, formation energy -2.642 eV/atom

---

### CaPb2MoO6
Space group C2 (No. 5), 20 atoms in the conventional cell
Cell: a = 10.290 Å, b = 5.933 Å, c = 6.201 Å, β = 126.76 °
Ca ×2 at 0.0000 0.9856 0.0000
Mo ×2 at 0.0000 0.4736 0.5000
Pb ×4 at 0.2080 0.9233 0.7049
O ×4 at 0.9984 0.2849 0.2739
O ×4 at 0.0011 0.7750 0.7051
O ×4 at 0.2247 0.5368 0.7199
Volume 151.6 Å³ per formula unit, formation energy -1.978 eV/atom

---

### PdCNCl2O
Space group P1 (No. 1), 24 atoms in the conventional cell
Cell: a = 4.638 Å, b = 8.835 Å, c = 12.901 Å, α = 90.26 °, β = 93.69 °, γ = 90.01 °
Pd ×1 at 0.6300 0.5378 0.1234
Pd ×1 at 0.3704 0.0379 0.3768
Pd ×1 at 0.3694 0.4622 0.8769
Pd ×1 at 0.6297 0.9626 0.6230
C ×1 at 0.5549 0.4797 0.2595
C ×1 at 0.4458 0.9797 0.2404
C ×1 at 0.4435 0.5210 0.7409
C ×1 at 0.5552 0.0213 0.7594
N ×1 at 0.0546 0.5452 0.4817
N ×1 at 0.9464 0.0441 0.0180
N ×1 at 0.9415 0.4533 0.5194
N ×1 at 0.0597 0.9518 0.9803
Cl ×1 at 0.7060 0.6275 0.9571
Cl ×1 at 0.2939 0.1279 0.5435
Cl ×1 at 0.2941 0.3720 0.0432
Cl ×1 at 0.7058 0.8723 0.4563
Cl ×1 at 0.9710 0.6932 0.2010
Cl ×1 at 0.0297 0.1930 0.2998
Cl ×1 at 0.0281 0.3071 0.7991
Cl ×1 at 0.9706 0.8077 0.7000
O ×1 at 0.5109 0.4527 0.3420
O ×1 at 0.4900 0.9526 0.1577
O ×1 at 0.4870 0.5487 0.6584
O ×1 at 0.5119 0.0488 0.8421
Volume 131.9 Å³ per formula unit, formation energy -0.556 eV/atom

---

### BaVSe2S
Space group P1 (No. 1), 10 atoms in the conventional cell
Cell: a = 5.753 Å, b = 6.805 Å, c = 6.813 Å, α = 118.21 °, β = 90.01 °, γ = 91.02 °
Ba ×1 at 0.9980 0.3409 0.6630
Ba ×1 at 0.4964 0.6582 0.3410
V ×1 at 0.2707 0.0256 0.9681
V ×1 at 0.7570 0.9679 0.0200
Se ×1 at 0.4880 0.1585 0.3390
Se ×1 at 0.0150 0.8191 0.1675
Se ×1 at 0.9919 0.3308 0.1595
Se ×1 at 0.9841 0.8390 0.6606
S ×1 at 0.5203 0.1776 0.8412
S ×1 at 0.4785 0.6833 0.8420
Volume 117.5 Å³ per formula unit, formation energy -1.472 eV/atom